Relaxed crystal structures (calculated, ±5 kJ/mol per atom)

### Li20Si3P3S23Cl
Space group P1 (No. 1), 50 atoms in the conventional cell
Cell: a = 8.627 Å, b = 8.648 Å, c = 12.617 Å, α = 90.13 °, β = 90.51 °, γ = 90.16 °
Li ×1 at 0.5101 0.4838 0.2546; neighbours 4 S at 2.49–2.72 Å
Li ×1 at 0.8266 0.7725 0.2595; neighbours 4 S at 2.36–2.50 Å
Li ×1 at 0.2472 0.7520 0.8123; neighbours 4 S at 2.37–2.52 Å
Li ×1 at 0.7729 0.1513 0.7607; neighbours 4 S at 2.39–2.50 Å
Li ×1 at 0.2321 0.7630 0.3236; neighbours 3 S at 2.35–2.49 Å, 1 Cl at 2.42 Å
Li ×1 at 0.8265 0.2178 0.2545; neighbours 4 S at 2.35–2.51 Å
Li ×1 at 0.2316 0.2507 0.6994; neighbours 4 S at 2.37–2.46 Å
Li ×1 at 0.6911 0.6548 0.7605; neighbours 4 S at 2.32–2.52 Å
Li ×1 at 0.9865 0.5011 0.9538; neighbours 6 S at 2.58–2.69 Å
Li ×1 at 0.0064 0.4937 0.4480; neighbours 6 S at 2.49–2.76 Å
Li ×1 at 0.4725 0.0312 0.5795; neighbours 6 S at 2.48–2.87 Å
Li ×1 at 0.5075 0.9906 0.0587; neighbours 5 S at 2.45–2.77 Å
Li ×1 at 0.2482 0.7469 0.0378; neighbours 4 S at 2.40–2.54 Å
Li ×1 at 0.7392 0.2459 0.0056; neighbours 4 S at 2.49–2.52 Å
Li ×1 at 0.2353 0.2390 0.3514; neighbours 3 S at 2.36–2.41 Å, 1 Cl at 2.51 Å
Li ×1 at 0.7389 0.7471 0.5120; neighbours 4 S at 2.44–2.52 Å
Li ×1 at 0.2856 0.7560 0.5728; neighbours 4 S at 2.38–2.61 Å
Li ×1 at 0.7400 0.2485 0.5132; neighbours 4 S at 2.44–2.49 Å
Li ×1 at 0.2362 0.2457 0.0017; neighbours 4 S at 2.50–2.57 Å
Li ×1 at 0.7486 0.7453 0.0086; neighbours 4 S at 2.45–2.52 Å
Si ×1 at 0.4875 0.9976 0.8253; neighbours 4 S at 2.09–2.15 Å
Si ×1 at 0.5091 0.0007 0.3335; neighbours 3 S at 2.07–2.10 Å, 1 Cl at 2.21 Å
Si ×1 at 0.9989 0.4947 0.1948; neighbours 4 S at 2.12 Å
P ×1 at 0.9868 0.5017 0.6988; neighbours 4 S at 2.03–2.07 Å
P ×1 at 0.9911 0.0014 0.5129; neighbours 4 S at 2.01–2.05 Å
P ×1 at 0.4901 0.5017 0.0101; neighbours 4 S at 2.03–2.05 Å
S ×1 at 0.9926 0.8049 0.4219; neighbours 1 P at 2.05 Å, 4 Li at 2.45–2.71 Å
S ×1 at 0.9814 0.1922 0.4183; neighbours 1 P at 2.04 Å, 4 Li at 2.39–2.64 Å
S ×1 at 0.2935 0.5119 0.9214; neighbours 1 P at 2.03 Å, 4 Li at 2.52–2.69 Å
S ×1 at 0.6820 0.4974 0.9177; neighbours 1 P at 2.03 Å, 4 Li at 2.41–2.66 Å
S ×1 at 0.4904 0.3054 0.0997; neighbours 1 P at 2.04 Å, 4 Li at 2.49–2.77 Å
S ×1 at 0.5065 0.6868 0.1113; neighbours 1 P at 2.05 Å, 4 Li at 2.46–2.71 Å
S ×1 at 0.1772 0.0031 0.6100; neighbours 1 P at 2.01 Å, 3 Li at 2.38–2.59 Å
S ×1 at 0.7922 0.9949 0.5987; neighbours 1 P at 2.04 Å, 4 Li at 2.44–2.79 Å
S ×1 at 0.9924 0.7041 0.1061; neighbours 1 Si at 2.13 Å, 4 Li at 2.40–2.60 Å
S ×1 at 0.9900 0.2924 0.0991; neighbours 1 Si at 2.12 Å, 4 Li at 2.49–2.58 Å
S ×1 at 0.1801 0.4958 0.6064; neighbours 1 P at 2.04 Å, 3 Li at 2.46–2.49 Å
S ×1 at 0.7874 0.4971 0.6067; neighbours 1 P at 2.07 Å, 4 Li at 2.48–2.76 Å
S ×1 at 0.4944 0.2063 0.4195; neighbours 1 Si at 2.09 Å, 3 Li at 2.41–2.53 Å
S ×1 at 0.4833 0.7949 0.4199; neighbours 1 Si at 2.10 Å, 4 Li at 2.49–2.87 Å
S ×1 at 0.2911 0.9829 0.9280; neighbours 1 Si at 2.15 Å, 4 Li at 2.48–2.50 Å
S ×1 at 0.6988 0.9902 0.9165; neighbours 1 Si at 2.15 Å, 4 Li at 2.45–2.50 Å
S ×1 at 0.9947 0.3111 0.7944; neighbours 1 P at 2.05 Å, 3 Li at 2.39–2.60 Å
S ×1 at 0.9750 0.6949 0.7896; neighbours 1 P at 2.03 Å, 3 Li at 2.41–2.67 Å
S ×1 at 0.8048 0.4945 0.2986; neighbours 1 Si at 2.13 Å, 4 Li at 2.46–2.60 Å
S ×1 at 0.2008 0.4961 0.2927; neighbours 1 Si at 2.13 Å, 4 Li at 2.35–2.72 Å
S ×1 at 0.4777 0.8057 0.7187; neighbours 1 Si at 2.13 Å, 4 Li at 2.32–2.63 Å
S ×1 at 0.4963 0.2021 0.7374; neighbours 1 Si at 2.09 Å, 3 Li at 2.37–2.48 Å
S ×1 at 0.6789 0.9946 0.2187; neighbours 1 Si at 2.07 Å, 3 Li at 2.35–2.49 Å
Cl ×1 at 0.2920 0.0062 0.2393; neighbours 1 Si at 2.21 Å, 2 Li at 2.42–2.51 Å
Volume 941.3 Å³ per formula unit, formation energy -5915 kJ/mol

### CoH4C2O6
Space group C2/c (No. 15), 52 atoms in the conventional cell
Cell: a = 11.492 Å, b = 5.433 Å, c = 9.514 Å, β = 125.64 °
Co ×4 at 0.5000 0.9342 0.7500; neighbours 6 O at 2.08 Å
H ×8 at 0.3361 0.8485 0.8545; neighbours 1 O at 0.97 Å
H ×8 at 0.2356 0.8821 0.6515; neighbours 1 O at 0.98 Å
C ×8 at 0.5507 0.5670 0.3502; neighbours 2 O at 1.25 Å, 1 C at 1.55 Å
O ×8 at 0.5880 0.2276 0.9232; neighbours 1 C at 1.25 Å, 1 Co at 2.08 Å
O ×8 at 0.3221 0.9425 0.7584; neighbours 2 H at 0.97 Å, 1 Co at 2.09 Å
O ×8 at 0.4123 0.6388 0.5762; neighbours 1 C at 1.25 Å, 1 Co at 2.09 Å
Volume 120.7 Å³ per formula unit, formation energy -1548 kJ/mol

### CsTbW2O8
Space group C2/c (No. 15), 48 atoms in the conventional cell
Cell: a = 10.688 Å, b = 10.573 Å, c = 7.574 Å, β = 130.21 °
Cs ×4 at 0.0000 0.1959 0.2500; neighbours 14 O at 2.92–3.90 Å
Tb ×4 at 0.0000 0.7715 0.2500; neighbours 8 O at 2.30–2.72 Å
W ×8 at 0.8071 0.5035 0.2719; neighbours 6 O at 1.78–2.28 Å
O ×8 at 0.8151 0.4326 0.0669; neighbours 2 W at 1.78–2.28 Å, 2 Cs at 2.92 Å
O ×8 at 0.2732 0.6579 0.3687; neighbours 1 W at 1.83 Å, 2 Tb at 2.39–2.72 Å, 2 Cs at 3.11–3.90 Å
O ×8 at 0.0233 0.6071 0.4693; neighbours 2 W at 1.98–2.08 Å, 1 Tb at 2.30 Å, 1 Cs at 3.10 Å
O ×8 at 0.6327 0.4222 0.2005; neighbours 1 W at 1.79 Å, 1 Tb at 2.32 Å, 2 Cs at 2.99–3.35 Å
Volume 163.4 Å³ per formula unit, formation energy -3143 kJ/mol

### Na3CaAlSiS2O12
Space group Cc (No. 9), 240 atoms in the conventional cell
Cell: a = 16.052 Å, b = 8.827 Å, c = 21.879 Å, β = 92.19 °
Na ×4 at 0.4841 0.8742 0.2304; neighbours 7 O at 2.27–2.94 Å
Na ×4 at 0.3243 0.3306 0.2526; neighbours 8 O at 2.27–2.87 Å
Na ×4 at 0.1617 0.8644 0.5707; neighbours 7 O at 2.30–2.90 Å
Na ×4 at 0.4855 0.8268 0.5960; neighbours 7 O at 2.30–2.90 Å
Na ×4 at 0.3523 0.2831 0.9136; neighbours 7 O at 2.28–2.92 Å
Na ×4 at 0.0428 0.2751 0.9146; neighbours 7 O at 2.33–3.03 Å
Na ×4 at 0.4863 0.5573 0.4951; neighbours 5 O at 2.15–2.62 Å
Na ×4 at 0.1518 0.4401 0.8245; neighbours 6 O at 2.33–2.99 Å
Na ×4 at 0.2927 0.0207 0.1776; neighbours 6 O at 2.26–2.67 Å
Ca ×4 at 0.0071 0.0579 0.3349; neighbours 7 O at 2.25–2.69 Å
Ca ×4 at 0.1651 0.5040 0.6797; neighbours 7 O at 2.25–2.61 Å
Ca ×4 at 0.3353 0.9696 0.0258; neighbours 7 O at 2.22–3.05 Å
Al ×4 at 0.4180 0.5328 0.6560; neighbours 5 O at 1.77–1.94 Å
Al ×4 at 0.1922 0.5414 0.9835; neighbours 4 O at 1.72–1.84 Å
Al ×4 at 0.3741 0.0674 0.3410; neighbours 4 O at 1.71–1.86 Å
Si ×4 at 0.4905 0.2058 0.2528; neighbours 4 O at 1.60–1.72 Å
Si ×4 at 0.3108 0.6512 0.5828; neighbours 4 O at 1.60–1.66 Å
Si ×4 at 0.0021 0.5981 0.9384; neighbours 4 O at 1.60–1.67 Å
S ×4 at 0.3437 0.6786 0.2538; neighbours 4 O at 1.44–1.51 Å
S ×4 at 0.1596 0.1941 0.2417; neighbours 4 O at 1.45–1.49 Å
S ×4 at 0.1635 0.2050 0.5696; neighbours 4 O at 1.44–1.51 Å
S ×4 at 0.4867 0.2452 0.5963; neighbours 4 O at 1.45–1.51 Å
S ×4 at 0.3404 0.6524 0.9138; neighbours 4 O at 1.43–1.50 Å
S ×4 at 0.2096 0.0845 0.9017; neighbours 4 O at 1.44–1.51 Å
O ×4 at 0.0067 0.8073 0.3128; neighbours 1 Si at 1.60 Å, 1 Ca at 2.26 Å, 1 Na at 2.39 Å
O ×4 at 0.3810 0.7305 0.3127; neighbours 1 S at 1.47 Å, 2 Na at 2.28–2.80 Å, 1 Ca at 2.56 Å
O ×4 at 0.0727 0.1683 0.2576; neighbours 1 S at 1.47 Å, 1 Ca at 2.25 Å, 1 Na at 2.37 Å
O ×4 at 0.4620 0.6964 0.6912; neighbours 1 Si at 1.65 Å, 1 Al at 1.77 Å, 2 Na at 2.42–2.64 Å
O ×4 at 0.1651 0.7856 0.6750; neighbours 1 S at 1.48 Å, 2 Na at 2.38–2.67 Å, 1 Ca at 2.49 Å
O ×4 at 0.4007 0.4501 0.7367; neighbours 1 S at 1.51 Å, 1 Al at 1.94 Å, 1 Na at 2.32 Å, 1 Ca at 2.69 Å
O ×4 at 0.1351 0.3324 0.6060; neighbours 1 S at 1.46 Å, 1 Ca at 2.25 Å, 1 Na at 2.40 Å
O ×4 at 0.0310 0.6173 0.6263; neighbours 1 S at 1.47 Å, 2 Na at 2.43–2.74 Å, 1 Ca at 2.61 Å
O ×4 at 0.3019 0.5652 0.6499; neighbours 1 Si at 1.66 Å, 1 Al at 1.88 Å, 1 Ca at 2.38 Å, 1 Na at 2.44 Å
O ×4 at 0.1992 0.7296 0.0126; neighbours 1 S at 1.51 Å, 1 Al at 1.78 Å, 1 Ca at 3.05 Å
O ×4 at 0.2414 0.4129 0.0320; neighbours 1 Si at 1.64 Å, 1 Al at 1.72 Å, 1 Na at 2.90 Å
O ×4 at 0.0281 0.2069 0.0409; neighbours 1 S at 1.47 Å, 3 Na at 2.30–2.85 Å
O ×4 at 0.3562 0.7535 0.9639; neighbours 1 S at 1.43 Å, 1 Ca at 2.37 Å
O ×4 at 0.2253 0.0643 0.9677; neighbours 1 S at 1.47 Å, 1 Ca at 2.29 Å, 1 Na at 2.59 Å
O ×4 at 0.4481 0.0936 0.9987; neighbours 1 Si at 1.61 Å, 1 Ca at 2.22 Å, 2 Na at 2.30–2.90 Å
O ×4 at 0.3330 0.2605 0.3557; neighbours 1 S at 1.49 Å, 1 Al at 1.86 Å, 1 Na at 2.34 Å
O ×4 at 0.4585 0.0194 0.3872; neighbours 1 Si at 1.66 Å, 1 Al at 1.71 Å, 1 Na at 2.33 Å
O ×4 at 0.2894 0.9607 0.3719; neighbours 1 S at 1.51 Å, 1 Al at 1.81 Å, 1 Na at 2.53 Å
O ×4 at 0.4063 0.4615 0.4095; neighbours 1 S at 1.46 Å, 3 Na at 2.38–3.03 Å, 1 Ca at 2.49 Å
O ×4 at 0.0038 0.2323 0.4126; neighbours 1 Si at 1.60 Å, 1 Ca at 2.30 Å, 2 Na at 2.40–2.44 Å
O ×4 at 0.1395 0.0051 0.3802; neighbours 1 S at 1.44 Å, 1 Ca at 2.36 Å, 1 Na at 3.03 Å
O ×4 at 0.0941 0.1074 0.5530; neighbours 1 S at 1.44 Å, 3 Na at 2.15–2.79 Å
O ×4 at 0.4882 0.3748 0.6411; neighbours 1 S at 1.51 Å, 1 Al at 1.83 Å, 1 Na at 2.94 Å
O ×4 at 0.4069 0.5954 0.5750; neighbours 1 Si at 1.64 Å, 1 Al at 1.86 Å, 2 Na at 2.23–2.43 Å
O ×4 at 0.0629 0.4129 0.7384; neighbours 1 Si at 1.61 Å, 2 Na at 2.27–2.33 Å, 1 Ca at 2.27 Å
O ×4 at 0.1859 0.6584 0.7694; neighbours 1 S at 1.49 Å, 2 Na at 2.27–2.35 Å, 1 Ca at 2.40 Å
O ×4 at 0.2599 0.3823 0.7598; neighbours 1 S at 1.46 Å, 2 Na at 2.34–2.74 Å, 1 Ca at 2.52 Å
O ×4 at 0.2601 0.5677 0.9185; neighbours 1 S at 1.50 Å, 1 Al at 1.84 Å, 2 Na at 2.87–2.92 Å
O ×4 at 0.1979 0.2464 0.8894; neighbours 1 S at 1.47 Å, 3 Na at 2.33–2.58 Å
O ×4 at 0.0952 0.5149 0.9494; neighbours 1 Si at 1.67 Å, 1 Al at 1.72 Å, 2 Na at 2.39–2.99 Å
O ×4 at 0.2302 0.8822 0.0993; neighbours 1 S at 1.45 Å, 2 Na at 2.30–2.56 Å, 1 Ca at 2.50 Å
O ×4 at 0.3047 0.1687 0.0876; neighbours 1 Si at 1.60 Å, 1 Ca at 2.28 Å, 3 Na at 2.33–2.90 Å
O ×4 at 0.4000 0.7951 0.0846; neighbours 1 S at 1.45 Å, 1 Ca at 2.24 Å
O ×4 at 0.4032 0.0998 0.2661; neighbours 1 Si at 1.72 Å, 1 Al at 1.75 Å, 3 Na at 2.41–2.67 Å
O ×4 at 0.3471 0.7959 0.2080; neighbours 1 S at 1.44 Å, 2 Na at 2.26–2.34 Å
O ×4 at 0.2158 0.0742 0.2623; neighbours 1 S at 1.45 Å, 2 Na at 2.31–2.87 Å
Volume 258.2 Å³ per formula unit, formation energy -4724 kJ/mol

---

Relaxed crystal structure (±0.03 eV/atom)

### Cr9O13
Space group C2/m (No. 12), 44 atoms in the conventional cell
Cell: a = 9.736 Å, b = 2.930 Å, c = 16.451 Å, β = 99.25 °
Cr ×2 at 0.5000 0.0000 0.0000; neighbours 6 O at 2.02–2.15 Å
Cr ×4 at 0.1456 0.5000 0.5435; neighbours 6 O at 1.87–2.08 Å
Cr ×4 at 0.2474 0.5000 0.9160; neighbours 6 O at 1.87–2.13 Å
Cr ×4 at 0.4383 0.5000 0.6308; neighbours 6 O at 1.79–2.32 Å
Cr ×4 at 0.4918 0.5000 0.8263; neighbours 6 O at 1.77–2.45 Å
O ×2 at 0.5000 0.5000 0.5000; neighbours 6 Cr at 2.08–2.32 Å
O ×4 at 0.3830 0.5000 0.7291; neighbours 2 Cr at 1.77–1.79 Å
O ×4 at 0.2861 0.0000 0.5689; neighbours 5 Cr at 2.00–2.21 Å
O ×4 at 0.0644 0.5000 0.6393; neighbours 3 Cr at 1.87–1.90 Å
O ×4 at 0.1145 0.5000 0.8205; neighbours 3 Cr at 1.87–1.90 Å
O ×4 at 0.3749 0.0000 0.8897; neighbours 5 Cr at 2.01–2.22 Å
O ×4 at 0.1388 0.0000 0.9623; neighbours 6 Cr at 2.03–2.45 Å
Volume 231.6 Å³ per formula unit, formation energy -1.986 eV/atom